Relaxed crystal structure (computed, ±0.03 eV/atom)

### MgY2Mo2Cl2O8
Space group C2 (No. 5), 30 atoms in the conventional cell
Cell: a = 12.080 Å, b = 5.897 Å, c = 7.109 Å, β = 101.63 °
Y ×4 at 0.3128 0.9557 0.6515; neighbours 6 O at 2.17–2.47 Å, 2 Cl at 2.81–3.64 Å
Mg ×2 at 0.5000 0.3041 0.5000; neighbours 4 O at 2.10 Å, 2 Cl at 2.53 Å
Mo ×4 at 0.1412 0.4693 0.7841; neighbours 4 O at 1.76–1.92 Å
Cl ×4 at 0.0735 0.0418 0.2549; neighbours 1 Mg at 2.53 Å, 2 Y at 2.81–3.64 Å
O ×4 at 0.3321 0.2093 0.3844; neighbours 1 Mo at 1.92 Å, 1 Mg at 2.10 Å, 2 Y at 2.25–2.47 Å
O ×4 at 0.1831 0.2460 0.6397; neighbours 1 Mo at 1.80 Å, 2 Y at 2.31–2.42 Å
O ×4 at 0.0093 0.5463 0.2976; neighbours 1 Mo at 1.85 Å, 1 Mg at 2.11 Å, 1 Y at 2.17 Å
O ×4 at 0.1847 0.4993 0.0344; neighbours 1 Mo at 1.76 Å, 1 Y at 2.24 Å
Volume 248.0 Å³ per formula unit, formation energy -2.612 eV/atom

Relaxed crystal structures (±0.03 eV per atom)

MgY2Mo2Cl2O8
Space group C2 (No. 5), 30 atoms in the conventional cell
Cell: a = 10.590 Å, b = 7.021 Å, c = 6.853 Å, β = 110.22 °
Y ×4 at 0.2648 0.5069 0.3948
Mg ×2 at 0.0000 0.3120 0.0000
Mo ×4 at 0.8572 0.4980 0.2305
Cl ×4 at 0.0030 0.0462 0.7502
O ×4 at 0.1834 0.6954 0.6312
O ×4 at 0.7767 0.3205 0.3450
O ×4 at 0.9631 0.4887 0.7288
O ×4 at 0.8099 0.4283 0.9581
Volume 239.1 Å³ per formula unit, formation energy -38.92 eV per formula unit

---

MgNCl3O6
Space group P1 (No. 1), 22 atoms in the conventional cell
Cell: a = 5.530 Å, b = 5.608 Å, c = 10.475 Å, α = 86.81 °, β = 85.36 °, γ = 73.05 °
Mg ×1 at 0.4505 0.4845 0.9961
Mg ×1 at 0.5497 0.4967 0.5028
N ×1 at 0.8765 0.9442 0.2048
N ×1 at 0.0336 0.0081 0.7015
Cl ×1 at 0.2316 0.4641 0.2813
Cl ×1 at 0.6290 0.8233 0.2169
Cl ×1 at 0.7978 0.5877 0.7432
Cl ×1 at 0.4097 0.1730 0.7656
Cl ×1 at 0.1323 0.0398 0.5445
Cl ×1 at 0.9707 0.0225 0.0621
O ×1 at 0.3056 0.3356 0.1500
O ×1 at 0.6628 0.7215 0.3485
O ×1 at 0.5945 0.6654 0.8563
O ×1 at 0.3620 0.3620 0.6512
O ×1 at 0.4188 0.3091 0.3809
O ×1 at 0.6794 0.6225 0.1243
O ×1 at 0.6745 0.7059 0.6157
O ×1 at 0.2705 0.3024 0.8873
O ×1 at 0.7497 0.1425 0.9850
O ×1 at 0.9035 0.2070 0.4907
O ×1 at 0.1173 0.7983 0.9915
O ×1 at 0.1800 0.7840 0.4997
Volume 154.8 Å³ per formula unit, formation energy -0.10 eV per formula unit

---

MgNCl3O6
Space group P1 (No. 1), 22 atoms in the conventional cell
Cell: a = 3.802 Å, b = 9.062 Å, c = 13.218 Å, α = 72.15 °, β = 88.33 °, γ = 78.88 °
Mg ×1 at 0.1428 0.9913 0.9366
Mg ×1 at 0.2210 0.8927 0.4605
N ×1 at 0.4587 0.1273 0.2011
N ×1 at 0.7846 0.0482 0.6736
Cl ×1 at 0.7111 0.8315 0.9431
Cl ×1 at 0.7861 0.7672 0.4178
Cl ×1 at 0.3066 0.9840 0.1710
Cl ×1 at 0.1500 0.2144 0.2688
Cl ×1 at 0.9842 0.1875 0.6927
Cl ×1 at 0.0738 0.8752 0.7023
O ×1 at 0.0346 0.6390 0.2050
O ×1 at 0.5567 0.4219 0.3880
O ×1 at 0.2695 0.5911 0.1529
O ×1 at 0.4547 0.3837 0.4779
O ×1 at 0.8033 0.4227 0.0344
O ×1 at 0.2945 0.4940 0.6801
O ×1 at 0.9709 0.4289 0.9548
O ×1 at 0.4320 0.4990 0.7599
O ×1 at 0.0210 0.1763 0.8139
O ×1 at 0.3288 0.8569 0.6089
O ×1 at 0.0640 0.0491 0.0657
O ×1 at 0.1513 0.1181 0.3909
Volume 212.5 Å³ per formula unit, formation energy -2.20 eV per formula unit

---

MgSbNS2Cl6
Space group Cm (No. 8), 22 atoms in the conventional cell
Cell: a = 12.167 Å, b = 8.637 Å, c = 7.740 Å, β = 128.77 °
Mg ×2 at 0.8509 0.5000 0.8707
Sb ×2 at 0.9827 0.0000 0.0008
S ×4 at 0.9978 0.6729 0.5217
N ×2 at 0.9994 0.5000 0.5235
Cl ×2 at 0.8055 0.0000 0.0480
Cl ×4 at 0.5209 0.1956 0.0308
Cl ×2 at 0.7057 0.5000 0.4941
Cl ×2 at 0.7235 0.5000 0.9935
Cl ×2 at 0.8145 0.0000 0.6031
Volume 317.1 Å³ per formula unit, formation energy -8.71 eV per formula unit

---

MgSbNS2Cl6
Space group P1 (No. 1), 11 atoms in the conventional cell
Cell: a = 6.741 Å, b = 6.779 Å, c = 7.187 Å, α = 93.67 °, β = 116.89 °, γ = 92.03 °
Mg ×1 at 0.9788 0.8894 0.5063
Sb ×1 at 0.0281 0.0271 0.0388
S ×1 at 0.3731 0.4554 0.6993
S ×1 at 0.4880 0.5707 0.1475
N ×1 at 0.4320 0.5106 0.9237
Cl ×1 at 0.0725 0.6714 0.3044
Cl ×1 at 0.3650 0.1692 0.3227
Cl ×1 at 0.8429 0.1410 0.2702
Cl ×1 at 0.7159 0.7665 0.5973
Cl ×1 at 0.9174 0.3166 0.8577
Cl ×1 at 0.2864 0.9821 0.8320
Volume 291.5 Å³ per formula unit, formation energy -8.98 eV per formula unit

---

MgV2N6S4Cl4
Space group P1 (No. 1), 17 atoms in the conventional cell
Cell: a = 6.189 Å, b = 6.961 Å, c = 7.630 Å, α = 109.77 °, β = 104.38 °, γ = 95.32 °
Mg ×1 at 0.0432 0.5328 0.5359
V ×1 at 0.2672 0.0045 0.1235
V ×1 at 0.7485 0.0122 0.8925
S ×1 at 0.3277 0.6820 0.3251
S ×1 at 0.1562 0.3068 0.8702
S ×1 at 0.6912 0.3238 0.6788
S ×1 at 0.8613 0.7110 0.1540
N ×1 at 0.9719 0.3888 0.7409
N ×1 at 0.9502 0.8600 0.0662
N ×1 at 0.0476 0.6272 0.2791
N ×1 at 0.3892 0.8602 0.2545
N ×1 at 0.6275 0.1514 0.7552
N ×1 at 0.0612 0.1542 0.9524
Cl ×1 at 0.6317 0.2293 0.1726
Cl ×1 at 0.7955 0.7622 0.5998
Cl ×1 at 0.3710 0.7776 0.8319
Cl ×1 at 0.2151 0.2487 0.4174
Volume 294.0 Å³ per formula unit, formation energy -6.98 eV per formula unit